Relaxed crystal structures (calculated, ±0.05 eV per atom)

### Na2Ti2H2Si2O9
Space group P-1 (No. 2), 34 atoms in the conventional cell
Cell: a = 5.328 Å, b = 7.007 Å, c = 11.424 Å, α = 94.10 °, β = 98.89 °, γ = 90.96 °
Na ×2; neighbours 7 O at 2.26–2.81 Å
Na ×2; neighbours 1 H at 2.37 Å, 7 O at 2.51–2.72 Å
Ti ×2; neighbours 5 O at 1.77–1.94 Å
Ti ×2; neighbours 6 O at 1.80–2.18 Å, 1 Ti at 2.86 Å
Si ×2; neighbours 4 O at 1.60–1.64 Å
Si ×2; neighbours 4 O at 1.59–1.67 Å
H ×2
H ×2; neighbours 1 Na at 2.37 Å
O ×2; neighbours 1 Si at 1.60 Å, 1 Ti at 1.90 Å, 1 Na at 2.57 Å
O ×2; neighbours 1 Si at 1.59 Å, 1 Ti at 1.91 Å, 1 Na at 2.51 Å
O ×2; neighbours 2 Ti at 1.77–1.95 Å, 2 Na at 2.31–2.41 Å
O ×2; neighbours 2 Ti at 1.80–1.98 Å, 2 Na at 2.44–2.53 Å
O ×2; neighbours 1 Si at 1.60 Å, 1 Ti at 1.94 Å, 2 Na at 2.63–2.74 Å
O ×2; neighbours 1 Si at 1.61 Å, 1 Ti at 1.89 Å, 1 Na at 2.52 Å
O ×2; neighbours 1 Si at 1.64 Å, 1 Ti at 1.95 Å, 2 Na at 2.26–2.45 Å
O ×2; neighbours 1 Si at 1.67 Å, 2 Ti at 2.05–2.18 Å, 1 Na at 2.81 Å
O ×2; neighbours 2 Si at 1.63 Å, 2 Na at 2.62–2.72 Å
Volume 210.1 Å³ per formula unit, formation energy -45.12 eV per formula unit

### Na2TiH4Si4O13
Space group P2_1/c (No. 14), 48 atoms in the conventional cell
Cell: a = 8.960 Å, b = 8.673 Å, c = 7.353 Å, β = 113.12 °
Na ×4; neighbours 7 O at 2.27–3.03 Å
Ti ×2; neighbours 6 O at 1.92–1.98 Å
Si ×4; neighbours 4 O at 1.60–1.65 Å
Si ×4; neighbours 4 O at 1.60–1.63 Å
H ×4; neighbours 1 O at 0.97 Å
H ×4; neighbours 1 O at 0.97 Å
O ×4; neighbours 2 Si at 1.63 Å
O ×4; neighbours 1 Si at 1.60 Å, 1 Ti at 1.92 Å, 1 Na at 2.38 Å
O ×4; neighbours 1 Si at 1.61 Å, 1 Ti at 1.98 Å, 2 Na at 2.34–3.03 Å
O ×4; neighbours 2 Si at 1.62–1.64 Å, 1 Na at 2.40 Å
O ×4; neighbours 1 Si at 1.60 Å, 1 Ti at 1.96 Å, 1 Na at 2.35 Å
O ×2; neighbours 2 Si at 1.61 Å
O ×4; neighbours 2 H at 0.97 Å, 2 Na at 2.27–2.51 Å
Volume 262.7 Å³ per formula unit, formation energy -61.83 eV per formula unit

### Na2TiH4Si4O13
Space group P42_12 (No. 90), 48 atoms in the conventional cell
Cell: a = 7.345 Å, c = 10.628 Å
Na ×4; neighbours 6 O at 2.36–2.48 Å
Ti ×2; neighbours 5 O at 1.71–1.95 Å
Si ×8; neighbours 4 O at 1.59–1.63 Å
H ×8; neighbours 1 O at 0.97 Å
O ×8; neighbours 2 Si at 1.62 Å, 1 Na at 2.48 Å
O ×8; neighbours 1 Si at 1.59 Å, 1 Ti at 1.95 Å, 1 Na at 2.36 Å
O ×2; neighbours 1 Ti at 1.71 Å
O ×4; neighbours 2 Si at 1.61 Å
O ×4; neighbours 2 H at 0.97 Å, 2 Na at 2.36 Å
Volume 286.7 Å³ per formula unit, formation energy -61.65 eV per formula unit

Relaxed crystal structure (±0.05 eV/atom)

### Na2ZrH4Si4O13
Space group P2_1/c (No. 14), 48 atoms in the conventional cell
Cell: a = 9.161 Å, b = 8.781 Å, c = 7.532 Å, β = 113.35 °
Na ×4; neighbours 6 O at 2.34–2.50 Å
Zr ×2; neighbours 6 O at 2.06–2.10 Å
Si ×4; neighbours 4 O at 1.60–1.65 Å
Si ×4; neighbours 4 O at 1.60–1.64 Å
H ×4; neighbours 1 O at 0.97 Å
H ×4; neighbours 1 O at 0.97 Å
O ×4; neighbours 1 Si at 1.61 Å, 1 Zr at 2.10 Å, 1 Na at 2.43 Å
O ×4; neighbours 1 Si at 1.60 Å, 1 Zr at 2.06 Å, 1 Na at 2.37 Å
O ×4; neighbours 1 Si at 1.60 Å, 1 Zr at 2.08 Å, 1 Na at 2.38 Å
O ×4; neighbours 2 H at 0.97 Å, 2 Na at 2.34–2.50 Å
O ×4; neighbours 2 Si at 1.64–1.65 Å
O ×4; neighbours 2 Si at 1.62–1.64 Å, 1 Na at 2.42 Å
O ×2; neighbours 2 Si at 1.61 Å
Volume 278.1 Å³ per formula unit, formation energy -2.650 eV/atom